Relaxed crystal structures (computed, from a machine-learned potential, ±0.05 eV/atom)

### Mg14BSb
Space group Cm (No. 8), 32 atoms in the conventional cell
Cell: a = 11.050 Å, b = 6.344 Å, c = 10.603 Å, β = 100.20 °
Mg ×4 at 0.6860 0.2546 0.1148; neighbours 1 B at 2.27 Å, 10 Mg at 3.11–3.25 Å
Mg ×4 at 0.6028 0.2530 0.6154; neighbours 10 Mg at 3.13–3.22 Å, 2 Sb at 3.18 Å
Mg ×2 at 0.4362 0.5000 0.1123; neighbours 1 B at 2.28 Å, 10 Mg at 3.16–3.27 Å
Mg ×2 at 0.3505 0.0000 0.6180; neighbours 10 Mg at 3.15–3.22 Å, 2 Sb at 3.17 Å
Mg ×2 at 0.6443 0.0000 0.3693; neighbours 1 B at 2.30 Å, 10 Mg at 3.16–3.25 Å, 1 Sb at 3.24 Å
Mg ×2 at 0.7268 0.0000 0.8623; neighbours 1 Sb at 3.09 Å, 11 Mg at 3.17–3.23 Å
Mg ×4 at 0.3955 0.2482 0.3710; neighbours 1 B at 2.29 Å, 10 Mg at 3.14–3.27 Å, 1 Sb at 3.24 Å
Mg ×4 at 0.4770 0.2455 0.8674; neighbours 10 Mg at 3.11–3.24 Å, 1 Sb at 3.13 Å
Mg ×2 at 0.6436 0.5000 0.3673; neighbours 12 Mg at 3.16–3.22 Å
Mg ×2 at 0.7317 0.5000 0.8690; neighbours 11 Mg at 3.13–3.24 Å
B ×2 at 0.2905 0.5000 0.2396; neighbours 6 Mg at 2.27–2.30 Å
Sb ×2 at 0.3541 0.5000 0.6253; neighbours 12 Mg at 3.09–3.24 Å
Volume 365.7 Å³ per formula unit, formation energy 0.067 eV/atom

### Mg6BSb
Space group Amm2 (No. 38), 16 atoms in the conventional cell
Cell: a = 4.034 Å, b = 8.472 Å, c = 9.494 Å
Mg ×4 at 0.5000 0.7436 0.1429; neighbours 1 B at 2.44 Å, 8 Mg at 2.90–3.26 Å, 2 Sb at 3.14–3.22 Å
Mg ×4 at 0.0000 0.8270 0.8841; neighbours 2 B at 2.68 Å, 8 Mg at 2.93–3.46 Å, 2 Sb at 3.43 Å
Mg ×2 at 0.0000 0.5000 0.1173; neighbours 2 B at 2.54 Å, 6 Mg at 2.90–2.93 Å, 2 Sb at 3.01 Å
Mg ×2 at 0.0000 0.5000 0.6663; neighbours 2 Sb at 2.88 Å, 8 Mg at 2.97–3.46 Å
B ×2 at 0.5000 0.5000 0.2802; neighbours 8 Mg at 2.44–2.68 Å
Sb ×2 at 0.5000 0.5000 0.8823; neighbours 12 Mg at 2.88–3.43 Å
Volume 162.2 Å³ per formula unit, formation energy 0.120 eV/atom


Relaxed crystal structures (±5 kJ/mol per atom)

### Mg6BSb
Space group Pm (No. 6), 8 atoms in the conventional cell
Cell: a = 6.062 Å, b = 4.156 Å, c = 7.391 Å, β = 109.74 °
Mg ×1 at 0.7551 0.5000 0.0479; neighbours 1 B at 2.40 Å, 2 Sb at 2.93 Å, 7 Mg at 2.94–3.48 Å
Mg ×1 at 0.2705 0.5000 0.1719; neighbours 1 B at 2.32 Å, 6 Mg at 2.94–3.36 Å, 2 Sb at 2.98 Å
Mg ×1 at 0.9710 0.5000 0.5332; neighbours 1 B at 2.34 Å, 7 Mg at 3.01–3.38 Å, 2 Sb at 3.03 Å
Mg ×1 at 0.7837 0.0000 0.7643; neighbours 2 B at 2.45 Å, 7 Mg at 2.79–3.45 Å, 1 Sb at 3.37 Å
Mg ×1 at 0.2701 0.0000 0.8672; neighbours 2 B at 2.61 Å, 9 Mg at 2.79–3.48 Å, 1 Sb at 3.14 Å
Mg ×1 at 0.2984 0.0000 0.4738; neighbours 1 Sb at 2.89 Å, 6 Mg at 2.97–3.01 Å
B ×1 at 0.0074 0.5000 0.8588; neighbours 7 Mg at 2.32–2.61 Å
Sb ×1 at 0.6438 0.0000 0.2831; neighbours 9 Mg at 2.89–3.37 Å
Volume 175.2 Å³ per formula unit, formation energy 53 kJ/mol

---

### Mg14BSi
Space group Pm (No. 6), 16 atoms in the conventional cell
Cell: a = 6.215 Å, b = 8.924 Å, c = 6.294 Å, β = 105.99 °
Mg ×1 at 0.0805 0.5000 0.3667; neighbours 9 Mg at 3.10–3.37 Å
Mg ×1 at 0.6031 0.5000 0.9523; neighbours 11 Mg at 3.01–3.37 Å
Mg ×1 at 0.5763 0.0000 0.3479; neighbours 1 B at 2.46 Å, 1 Si at 2.86 Å, 9 Mg at 2.89–3.19 Å
Mg ×1 at 0.6185 0.5000 0.4783; neighbours 11 Mg at 2.99–3.33 Å
Mg ×1 at 0.1602 0.0000 0.9178; neighbours 1 B at 2.48 Å, 9 Mg at 2.93–3.19 Å, 1 Si at 2.95 Å
Mg ×1 at 0.0590 0.5000 0.8528; neighbours 9 Mg at 2.99–3.27 Å
Mg ×2 at 0.8268 0.1834 0.0627; neighbours 1 B at 2.51 Å, 1 Si at 2.82 Å, 9 Mg at 2.95–3.30 Å
Mg ×2 at 0.4328 0.1938 0.6722; neighbours 1 B at 2.56 Å, 1 Si at 2.86 Å, 10 Mg at 2.95–3.46 Å
Mg ×2 at 0.3481 0.2782 0.1578; neighbours 10 Mg at 2.94–3.33 Å
Mg ×2 at 0.9063 0.2113 0.5872; neighbours 1 B at 2.47 Å, 1 Si at 2.86 Å, 9 Mg at 2.89–3.25 Å
Si ×1 at 0.1253 0.0000 0.3753; neighbours 8 Mg at 2.82–2.95 Å
B ×1 at 0.7492 0.0000 0.7490; neighbours 8 Mg at 2.46–2.56 Å
Volume 335.6 Å³ per formula unit, formation energy 186 kJ/mol

---

### Mg14BSi
Space group P-6m2 (No. 187), 16 atoms in the conventional cell
Cell: a = 6.179 Å, c = 9.900 Å
Mg ×3 at 0.0008 0.5004 0.0000; neighbours 10 Mg at 3.04–3.12 Å, 2 Si at 3.09 Å
Mg ×3 at 0.9961 0.4980 0.5000; neighbours 10 Mg at 3.02–3.13 Å
Mg ×6 at 0.1615 0.8385 0.2572; neighbours 10 Mg at 2.99–3.19 Å, 1 Si at 3.08 Å
Mg ×2 at 0.6667 0.3333 0.2489; neighbours 12 Mg at 3.04–3.09 Å
Si ×1 at 0.0000 0.0000 0.0000; neighbours 12 Mg at 3.08 Å
B ×1 at 0.0000 0.0000 0.5000
Volume 327.3 Å³ per formula unit, formation energy 308 kJ/mol
Same arrangement of atoms: Mg14CoB

---

### MgB12Si2
Space group Pnma (No. 62), 60 atoms in the conventional cell
Cell: a = 10.968 Å, b = 6.098 Å, c = 8.353 Å
Mg ×4 at 0.4289 0.7500 0.6589; neighbours 9 B at 2.34–2.57 Å, 2 Si at 2.43–2.63 Å
Si ×4 at 0.9185 0.7500 0.1323; neighbours 4 B at 1.99–2.05 Å, 1 Mg at 2.43 Å
Si ×4 at 0.0845 0.7500 0.6009; neighbours 4 B at 1.98–2.15 Å, 1 Mg at 2.63 Å
B ×8 at 0.8310 0.0145 0.0331; neighbours 5 B at 1.77–1.81 Å, 1 Si at 2.05 Å, 1 Mg at 2.52 Å
B ×8 at 0.2920 0.0923 0.6666; neighbours 6 B at 1.79–1.92 Å, 1 Mg at 2.57 Å
B ×4 at 0.6469 0.7500 0.6553; neighbours 5 B at 1.78–1.86 Å, 1 Si at 2.15 Å, 1 Mg at 2.39 Å
B ×8 at 0.1728 0.0166 0.5301; neighbours 5 B at 1.75–1.81 Å, 1 Si at 1.98 Å
B ×8 at 0.2129 0.0909 0.3333; neighbours 6 B at 1.76–1.94 Å, 1 Mg at 2.34 Å
B ×4 at 0.3468 0.7500 0.1490; neighbours 5 B at 1.75–1.81 Å, 1 Si at 1.99 Å
B ×4 at 0.5965 0.7500 0.4430; neighbours 5 B at 1.80–1.86 Å, 1 Si at 2.05 Å, 1 Mg at 2.57 Å
B ×4 at 0.3996 0.7500 0.9457; neighbours 5 B at 1.78–1.83 Å, 1 Si at 2.06 Å, 1 Mg at 2.42 Å
Volume 139.7 Å³ per formula unit, formation energy -179 kJ/mol